# Crystal structures (computed, machine-learned potential, ±0.05 eV/atom)

### Nd4AlSi5N7O7
Space group P1 (No. 1), 72 atoms in the conventional cell
Cell: a = 6.748 Å, b = 6.851 Å, c = 20.168 Å, α = 94.47 °, β = 91.68 °, γ = 91.55 °
Nd: neighbours 1 to 5 O at 2.18–3.32 Å, 4 to 7 N at 2.21–3.31 Å, 0 to 2 Si at 2.93–2.95 Å
Al: neighbours 1 to 3 O at 1.74–1.96 Å, 1 to 2 N at 1.82–1.97 Å
Si: neighbours 1 to 5 O at 1.61–1.84 Å, 0 to 3 N at 1.69–1.94 Å, 0 to 1 Si at 2.26–2.48 Å, 0 to 1 Nd at 2.93–2.95 Å
N: neighbours 2 to 4 Nd at 2.21–3.31 Å, 0 to 1 Al at 1.82–1.97 Å, 0 to 2 N at 1.48–1.60 Å, 0 to 2 Si at 1.69–1.94 Å
O: neighbours 0 to 1 Al at 1.74–1.96 Å, 1 to 3 Nd at 2.18–3.32 Å, 0 to 2 Si at 1.61–1.84 Å
Volume 309.6 Å³ per formula unit, formation energy -1.796 eV/atom

### La2ZnHg
Space group Pm (No. 6), 4 atoms in the conventional cell
Cell: a = 3.830 Å, b = 4.775 Å, c = 6.394 Å, β = 107.03 °
La ×1 at 0.7262 0.0000 0.0752; neighbours 4 Zn at 3.21 Å, 3 Hg at 3.28–3.45 Å, 10 La at 3.83–4.77 Å
La ×1 at 0.0258 0.5000 0.6790; neighbours 4 Hg at 3.22 Å, 3 Zn at 3.32–3.40 Å, 10 La at 3.83–4.77 Å
Zn ×1 at 0.3056 0.5000 0.2346; neighbours 2 Hg at 2.93 Å, 7 La at 3.21–3.40 Å
Hg ×1 at 0.4424 0.0000 0.5112; neighbours 2 Zn at 2.93 Å, 7 La at 3.22–3.45 Å
Volume 111.8 Å³ per formula unit, formation energy -0.418 eV/atom

### Li5Mg
Space group Cmm2 (No. 35), 12 atoms in the conventional cell
Cell: a = 3.304 Å, b = 14.882 Å, c = 4.973 Å
Li ×4 at 0.0000 0.1635 0.5006; neighbours 8 Li at 2.94–3.06 Å
Li ×2 at 0.5000 0.0000 0.5015; neighbours 4 Li at 2.94 Å, 4 Mg at 2.99 Å
Li ×4 at 0.5000 0.1682 0.0005; neighbours 6 Li at 2.94–2.99 Å, 2 Mg at 3.00 Å
Mg ×2 at 0.0000 0.0000 0.0015; neighbours 8 Li at 2.99 Å, 2 Mg at 3.30 Å
Volume 122.2 Å³ per formula unit, formation energy -0.014 eV/atom

### Na3Sb5F18
Space group P2_1/c (No. 14), 104 atoms in the conventional cell
Cell: a = 5.389 Å, b = 23.900 Å, c = 13.105 Å, β = 114.24 °
Na ×4 at 0.2572 0.9322 0.4914; neighbours 7 F at 2.22–2.85 Å
Na ×4 at 0.0375 0.8071 0.2563; neighbours 7 F at 2.24–2.91 Å
Na ×4 at 0.5008 0.9316 0.2578; neighbours 8 F at 2.26–2.84 Å
Sb ×4 at 0.6546 0.3043 0.4698; neighbours 4 F at 1.94–2.25 Å
Sb ×4 at 0.1831 0.0655 0.9724; neighbours 3 F at 1.92–1.98 Å
Sb ×4 at 0.5315 0.1798 0.2556; neighbours 4 F at 1.92–2.23 Å
Sb ×4 at 0.7192 0.6742 0.9645; neighbours 4 F at 1.95–2.15 Å
Sb ×4 at 0.0148 0.4566 0.7827; neighbours 4 F at 1.94–2.11 Å
F ×4 at 0.8713 0.8862 0.3992; neighbours 1 Sb at 2.02 Å, 2 Na at 2.22–2.36 Å
F ×4 at 0.3900 0.8655 0.3657; neighbours 1 Sb at 1.96 Å, 3 Na at 2.32–2.60 Å
F ×4 at 0.0149 0.8827 0.1454; neighbours 1 Sb at 1.92 Å, 2 Na at 2.29–2.69 Å
F ×4 at 0.4036 0.7633 0.4074; neighbours 1 Sb at 2.15 Å, 1 Na at 2.39 Å
F ×4 at 0.0225 0.5975 0.4499; neighbours 1 Sb at 1.94 Å
F ×4 at 0.5127 0.8617 0.1438; neighbours 1 Sb at 1.95 Å, 2 Na at 2.26–2.91 Å
F ×4 at 0.5685 0.6552 0.4589; neighbours 1 Sb at 2.04 Å
F ×4 at 0.7138 0.9192 0.5737; neighbours 1 Sb at 2.05 Å, 1 Na at 2.27 Å
F ×4 at 0.8095 0.7177 0.8587; neighbours 1 Sb at 1.95 Å, 1 Na at 2.24 Å
F ×4 at 0.1443 0.9818 0.1031; neighbours 1 Sb at 1.98 Å, 1 Na at 2.46 Å
F ×4 at 0.7652 0.9778 0.1869; neighbours 1 Sb at 2.11 Å, 1 Na at 2.28 Å
F ×4 at 0.1368 0.9831 0.6154; neighbours 1 Sb at 1.94 Å, 3 Na at 2.33–2.85 Å
F ×4 at 0.3110 0.8385 0.5841; neighbours 1 Sb at 1.97 Å, 1 Na at 2.51 Å
F ×4 at 0.6832 0.7650 0.1132; neighbours 1 Sb at 1.94 Å, 1 Na at 2.29 Å
F ×4 at 0.2730 0.7398 0.6668; neighbours 2 Sb at 2.23–2.25 Å, 1 Na at 2.34 Å
F ×4 at 0.4660 0.9043 0.7568; neighbours 1 Sb at 2.02 Å
F ×4 at 0.2789 0.9828 0.3422; neighbours 1 Sb at 1.96 Å, 2 Na at 2.29–2.34 Å
F ×4 at 0.1166 0.6733 0.2476; neighbours 1 Sb at 1.92 Å
Volume 384.8 Å³ per formula unit, formation energy -2.586 eV/atom

# Crystal structures (±0.05 eV per atom)

### HfNb8B12
Space group Immm (No. 71), 42 atoms in the conventional cell
Cell: a = 3.138 Å, b = 3.317 Å, c = 42.184 Å
Hf ×2 at 0.0000 0.0000 0.5000; neighbours 12 B at 2.46–2.51 Å, 4 Nb at 3.07 Å, 4 Hf at 3.14–3.32 Å
Nb ×4 at 0.5000 0.0000 0.5626; neighbours 7 B at 2.39–2.54 Å, 8 Nb at 2.91–3.32 Å, 2 Hf at 3.07 Å
Nb ×4 at 0.0000 0.5000 0.7285; neighbours 7 B at 2.37–2.55 Å, 10 Nb at 2.92–3.32 Å
Nb ×4 at 0.5000 0.0000 0.8945; neighbours 7 B at 2.37–2.56 Å, 10 Nb at 2.91–3.32 Å
Nb ×4 at 0.5000 0.5000 0.6670; neighbours 12 B at 2.45–2.49 Å, 8 Nb at 3.03–3.32 Å
B ×4 at 0.0000 0.0000 0.6457; neighbours 3 B at 1.80–1.84 Å, 6 Nb at 2.37–2.45 Å
B ×4 at 0.5000 0.5000 0.8117; neighbours 3 B at 1.80–1.84 Å, 6 Nb at 2.37–2.45 Å
B ×4 at 0.0000 0.0000 0.9781; neighbours 3 B at 1.84 Å, 2 Nb at 2.39 Å, 4 Hf at 2.46 Å
B ×4 at 0.5000 0.0000 0.6228; neighbours 2 B at 1.84 Å, 7 Nb at 2.40–2.54 Å
B ×4 at 0.0000 0.5000 0.7889; neighbours 2 B at 1.84 Å, 7 Nb at 2.40–2.55 Å
B ×4 at 0.5000 0.0000 0.9552; neighbours 2 B at 1.84 Å, 5 Nb at 2.40–2.56 Å, 2 Hf at 2.51 Å
Volume 219.5 Å³ per formula unit, formation energy −18.23 eV per formula unit

### Tl2MgCu2H2Se2O10
Space group P1 (No. 1), 19 atoms in the conventional cell
Cell: a = 5.439 Å, b = 5.769 Å, c = 9.820 Å, α = 81.57 °, β = 89.23 °, γ = 88.94 °
Mg ×1 at 0.0393 0.1739 0.2688; neighbours 4 O at 1.90–2.03 Å
Tl ×1 at 0.9673 0.2741 0.6422; neighbours 4 O at 2.53–2.99 Å
Tl ×1 at 0.5658 0.7092 0.4372; neighbours 4 O at 2.64–2.88 Å
Cu ×1 at 0.0516 0.4905 0.9815; neighbours 4 O at 1.88–2.03 Å
Cu ×1 at 0.0703 0.0022 0.9887; neighbours 4 O at 1.87–2.00 Å
H ×1 at 0.3671 0.2846 0.8496; neighbours 1 O at 0.97 Å
H ×1 at 0.7413 0.7451 0.0749; neighbours 1 O at 0.96 Å
Se ×1 at 0.5136 0.2677 0.2408; neighbours 3 O at 1.71 Å
Se ×1 at 0.4764 0.8001 0.7784; neighbours 4 O at 1.63–1.69 Å
O ×1 at 0.1907 0.2745 0.8661; neighbours 1 H at 0.97 Å, 2 Cu at 1.94 Å, 1 Tl at 2.53 Å
O ×1 at 0.9169 0.7246 0.0829; neighbours 1 H at 0.96 Å, 2 Cu at 1.92 Å
O ×1 at 0.2863 0.3891 0.3310; neighbours 1 Se at 1.71 Å, 1 Mg at 2.01 Å, 1 Tl at 2.74 Å
O ×1 at 0.6519 0.0158 0.8031; neighbours 1 Se at 1.63 Å, 1 Tl at 2.64 Å
O ×1 at 0.6323 0.5571 0.7770; neighbours 1 Se at 1.63 Å, 1 Tl at 2.86 Å
O ×1 at 0.3651 0.0088 0.2397; neighbours 1 Se at 1.71 Å, 1 Mg at 2.03 Å, 1 Tl at 2.64 Å
O ×1 at 0.7267 0.1853 0.3651; neighbours 1 Se at 1.71 Å, 1 Mg at 1.94 Å, 1 Tl at 2.88 Å
O ×1 at 0.3113 0.8655 0.6388; neighbours 1 Se at 1.64 Å, 2 Tl at 2.66–2.99 Å
O ×1 at 0.9185 0.2227 0.0859; neighbours 2 Cu at 1.87 Å, 1 Mg at 1.90 Å
O ×1 at 0.2772 0.7592 0.9127; neighbours 1 Se at 1.69 Å, 2 Cu at 2.00–2.03 Å
Volume 304.8 Å³ per formula unit, formation energy −20.04 eV per formula unit

### SrMg14SiO16
Space group Pm (No. 6), 32 atoms in the conventional cell
Cell: a = 4.419 Å, b = 8.428 Å, c = 8.563 Å, β = 90.13 °
Sr ×1 at 0.0040 0.5000 0.0038; neighbours 6 O at 2.21–2.35 Å
Mg ×1 at 0.0050 0.0000 0.5045; neighbours 6 O at 1.97–2.23 Å
Mg ×1 at 0.0059 0.5000 0.5006; neighbours 6 O at 1.95–2.21 Å
Mg ×2 at 0.5025 0.2338 0.9981; neighbours 6 O at 2.08–2.24 Å
Mg ×2 at 0.5060 0.2481 0.5011; neighbours 6 O at 2.09–2.21 Å
Mg ×1 at 0.5014 0.0000 0.7497; neighbours 6 O at 2.09–2.28 Å
Mg ×1 at 0.5053 0.5000 0.7434; neighbours 6 O at 2.08–2.22 Å
Mg ×1 at 0.5008 0.0000 0.2502; neighbours 6 O at 2.10–2.25 Å
Mg ×1 at 0.5050 0.5000 0.2593; neighbours 6 O at 2.07–2.24 Å
Mg ×2 at 0.0057 0.2513 0.7416; neighbours 6 O at 2.04–2.22 Å
Mg ×2 at 0.0040 0.2394 0.2594; neighbours 6 O at 2.02–2.32 Å
Si ×1 at 0.9772 0.0000 0.9762; neighbours 4 O at 1.67–1.96 Å
O ×1 at 0.0170 0.0000 0.7487; neighbours 1 Si at 1.96 Å, 5 Mg at 2.09–2.28 Å
O ×1 at 0.0065 0.5000 0.7299; neighbours 5 Mg at 1.96–2.22 Å, 1 Sr at 2.35 Å
O ×1 at 0.0084 0.0000 0.2746; neighbours 5 Mg at 1.97–2.25 Å
O ×1 at 0.0055 0.5000 0.2728; neighbours 5 Mg at 1.95–2.21 Å, 1 Sr at 2.30 Å
O ×2 at 0.5075 0.2485 0.7495; neighbours 6 Mg at 2.09–2.22 Å
O ×2 at 0.5063 0.2489 0.2485; neighbours 6 Mg at 2.10–2.22 Å
O ×1 at 0.3510 0.0000 0.0030; neighbours 1 Si at 1.67 Å, 4 Mg at 2.08–2.27 Å
O ×1 at 0.5043 0.5000 0.9972; neighbours 4 Mg at 2.17–2.24 Å, 2 Sr at 2.21 Å
O ×1 at 0.5088 0.0000 0.5057; neighbours 6 Mg at 2.09–2.23 Å
O ×1 at 0.5058 0.5000 0.5008; neighbours 6 Mg at 2.07–2.21 Å
O ×2 at 0.0059 0.2279 0.9886; neighbours 1 Si at 1.93 Å, 4 Mg at 2.12–2.32 Å, 1 Sr at 2.30 Å
O ×2 at 0.0062 0.2476 0.5030; neighbours 6 Mg at 2.04–2.21 Å
Volume 318.9 Å³ per formula unit, formation energy −91.79 eV per formula unit

### Li3Fe3O8
Space group C2/m (No. 12), 28 atoms in the conventional cell
Cell: a = 10.049 Å, b = 5.594 Å, c = 5.694 Å, β = 124.19 °
Li ×2 at 0.0000 0.0000 0.5000; neighbours 6 O at 2.02–2.05 Å
Li ×4 at 0.8889 0.5000 0.6504; neighbours 4 O at 1.90–1.99 Å
Fe ×4 at 0.7500 0.2500 0.0000; neighbours 6 O at 1.85–1.89 Å
Fe ×2 at 0.0000 0.0000 0.0000; neighbours 6 O at 1.85–2.12 Å
O ×4 at 0.7457 0.5000 0.7792; neighbours 2 Fe at 1.86 Å, 2 Li at 1.95–2.05 Å
O ×8 at 0.5276 0.2697 0.7974; neighbours 2 Fe at 1.85 Å, 2 Li at 1.90–2.02 Å
O ×4 at 0.7449 0.0000 0.7720; neighbours 3 Fe at 1.89–2.12 Å, 1 Li at 1.99 Å
Volume 132.4 Å³ per formula unit, formation energy −22.32 eV per formula unit

### Li3NiFe3O8
Space group C2/m (No. 12), 30 atoms in the conventional cell
Cell: a = 10.047 Å, b = 5.828 Å, c = 5.851 Å, β = 125.38 °
Li ×4 at 0.7500 0.2500 0.5000; neighbours 6 O at 2.09–2.15 Å
Li ×2 at 0.5000 0.0000 0.5000; neighbours 6 O at 2.09 Å
Fe ×4 at 0.7500 0.2500 0.0000; neighbours 6 O at 1.98–2.04 Å
Fe ×2 at 0.0000 0.5000 0.0000; neighbours 6 O at 1.86–1.88 Å
Ni ×2 at 0.0000 0.0000 0.0000; neighbours 6 O at 2.02–2.05 Å
O ×8 at 0.4958 0.2278 0.2181; neighbours 2 Fe at 1.86–2.02 Å, 1 Ni at 2.05 Å, 2 Li at 2.09 Å
O ×4 at 0.2293 0.5000 0.2228; neighbours 3 Fe at 1.88–2.04 Å, 2 Li at 2.10 Å
O ×4 at 0.2457 0.0000 0.2246; neighbours 2 Fe at 1.98 Å, 1 Ni at 2.02 Å, 3 Li at 2.09–2.15 Å
Volume 139.7 Å³ per formula unit, formation energy −25.55 eV per formula unit

### Li4Mn3O7
Space group P-1 (No. 2), 28 atoms in the conventional cell
Cell: a = 2.935 Å, b = 4.993 Å, c = 17.117 Å, α = 85.19 °, β = 87.59 °, γ = 77.49 °
Li ×2 at 0.6195 0.2337 0.7863; neighbours 5 O at 1.99–2.13 Å
Li ×2 at 0.0829 0.3560 0.6442; neighbours 6 O at 2.06–2.17 Å
Li ×1 at 0.5000 0.5000 0.5000; neighbours 6 O at 2.06–2.16 Å
Li ×2 at 0.7335 0.9372 0.0628; neighbours 5 O at 1.99–2.19 Å
Li ×1 at 0.5000 0.5000 0.0000; neighbours 6 O at 2.00–2.21 Å
Mn ×2 at 0.9449 0.6451 0.8638; neighbours 6 O at 1.77–2.02 Å
Mn ×2 at 0.3836 0.7798 0.7162; neighbours 6 O at 1.90–2.25 Å, 1 Mn at 2.81 Å
Mn ×2 at 0.7926 0.9283 0.5721; neighbours 6 O at 1.91–2.23 Å, 2 Mn at 2.81 Å
O ×2 at 0.3521 0.8926 0.8223; neighbours 3 Mn at 1.94–2.02 Å, 2 Li at 2.06–2.19 Å
O ×2 at 0.7121 0.0573 0.6763; neighbours 3 Mn at 1.92–2.25 Å, 3 Li at 2.06–2.17 Å
O ×2 at 0.1257 0.2014 0.5319; neighbours 3 Mn at 1.91–2.23 Å, 3 Li at 2.06–2.16 Å
O ×2 at 0.5427 0.3445 0.3886; neighbours 3 Mn at 1.91–2.22 Å, 3 Li at 2.07–2.16 Å
O ×2 at 0.9631 0.4855 0.2455; neighbours 3 Mn at 1.90–2.17 Å, 3 Li at 2.02–2.10 Å
O ×2 at 0.4715 0.5967 0.1111; neighbours 2 Mn at 1.91 Å, 3 Li at 1.99–2.11 Å
O ×2 at 0.8661 0.7888 0.9559; neighbours 1 Mn at 1.77 Å, 5 Li at 1.99–2.21 Å
Volume 122.0 Å³ per formula unit, formation energy −30.35 eV per formula unit

### NaClO4
Space group F-43m (No. 216), 24 atoms in the conventional cell
Cell: a = 7.216 Å
Na ×4 at 0.7500 0.2500 0.2500; neighbours 12 O at 3.02 Å
Cl ×4 at 0.2500 0.7500 0.7500; neighbours 4 O at 1.44 Å
O ×16 at 0.3653 0.6347 0.8653; neighbours 1 Cl at 1.44 Å, 3 Na at 3.02 Å
Volume 93.9 Å³ per formula unit, formation energy −3.35 eV per formula unit

### LiH2BrO
Space group Cmcm (No. 63), 40 atoms in the conventional cell
Cell: a = 7.993 Å, b = 7.907 Å, c = 7.845 Å
Li ×4 at 0.0000 0.5000 0.5000; neighbours 2 O at 2.04 Å, 4 Br at 2.76 Å
Li ×4 at 0.0000 0.8076 0.7500; neighbours 2 O at 2.01 Å, 4 Br at 2.68–2.97 Å
H ×16 at 0.9048 0.8059 0.4392; neighbours 1 O at 0.97 Å
Br ×8 at 0.7422 0.0236 0.7500; neighbours 4 Li at 2.68–2.97 Å
O ×8 at 0.0000 0.7575 0.4994; neighbours 2 H at 0.97 Å, 2 Li at 2.01–2.04 Å
Volume 62.0 Å³ per formula unit, formation energy −7.10 eV per formula unit